Crystal structures (calculated, ±1.2 kcal/mol per atom)

Na2LaNbSi2SO12
Space group Cc (No. 9), 76 atoms in the conventional cell
Cell: a = 14.200 Å, b = 9.142 Å, c = 9.023 Å, β = 117.59 °
Na ×4 at 0.1523 0.0642 0.7009
Na ×4 at 0.3679 0.2096 0.5556
La ×4 at 0.1214 0.2718 0.0709
Nb ×4 at 0.3825 0.2563 0.9708
Si ×4 at 0.4862 0.4792 0.7700
Si ×4 at 0.3606 0.9385 0.7709
S ×4 at 0.1389 0.3951 0.7014
O ×4 at 0.1009 0.5142 0.7639
O ×4 at 0.0890 0.0588 0.9097
O ×4 at 0.9668 0.3835 0.9214
O ×4 at 0.3573 0.0980 0.0880
O ×4 at 0.4059 0.3904 0.1431
O ×4 at 0.5523 0.2115 0.1016
O ×4 at 0.2603 0.1364 0.2768
O ×4 at 0.0137 0.1351 0.1624
O ×4 at 0.1927 0.5553 0.1086
O ×4 at 0.2160 0.3028 0.8513
O ×4 at 0.4176 0.3963 0.8512
O ×4 at 0.3502 0.1182 0.7814
Volume 259.5 Å³ per formula unit, formation energy -1174 kcal/mol

---

CsAsSe2
Space group Pbca (No. 61), 32 atoms in the conventional cell
Cell: a = 6.735 Å, b = 9.544 Å, c = 16.528 Å
Cs ×8 at 0.8613 0.6962 0.0772
As ×8 at 0.2371 0.4668 0.7150
Se ×8 at 0.4857 0.3694 0.2829
Se ×8 at 0.3628 0.5289 0.0811
Volume 132.8 Å³ per formula unit, formation energy -69 kcal/mol

---

Mg14BSn
Space group Pm (No. 6), 16 atoms in the conventional cell
Cell: a = 6.258 Å, b = 8.986 Å, c = 6.365 Å, β = 103.97 °
Mg ×1 at 0.4301 0.0000 0.1457
Mg ×1 at 0.8832 0.0000 0.5414
Mg ×1 at 0.3443 0.5000 0.6016
Mg ×1 at 0.4222 0.0000 0.6506
Mg ×1 at 0.9037 0.5000 0.1415
Mg ×1 at 0.8920 0.0000 0.0228
Mg ×2 at 0.0642 0.2944 0.8204
Mg ×2 at 0.6817 0.3138 0.4460
Mg ×2 at 0.1502 0.2255 0.3411
Mg ×2 at 0.6033 0.2768 0.9042
Sn ×1 at 0.3744 0.5000 0.1227
B ×1 at 0.7512 0.5000 0.7503
Volume 347.3 Å³ per formula unit, formation energy 34 kcal/mol

---

Cs2Te3
Space group Cmc2_1 (No. 36), 20 atoms in the conventional cell
Cell: a = 8.596 Å, b = 11.930 Å, c = 8.509 Å
Cs ×4 at 0.5000 0.5911 0.1292
Cs ×4 at 0.5000 0.0794 0.8454
Te ×4 at 0.5000 0.2805 0.1950
Te ×8 at 0.2457 0.8320 0.9958
Volume 218.1 Å³ per formula unit, formation energy -104 kcal/mol

---

MgCo6O7F5
Space group P1 (No. 1), 19 atoms in the conventional cell
Cell: a = 4.999 Å, b = 5.630 Å, c = 7.499 Å, α = 82.37 °, β = 84.53 °, γ = 80.79 °
Mg ×1 at 0.0233 0.9881 0.4863
Co ×1 at 0.5643 0.5332 0.0198
Co ×1 at 0.4937 0.1679 0.3233
Co ×1 at 0.5608 0.8927 0.6814
Co ×1 at 0.9810 0.3625 0.6828
Co ×1 at 0.9785 0.6285 0.2997
Co ×1 at 0.9541 0.9999 0.9925
O ×1 at 0.8304 0.0393 0.7452
O ×1 at 0.8092 0.7038 0.0857
O ×1 at 0.6867 0.5538 0.7629
O ×1 at 0.6915 0.2006 0.1003
O ×1 at 0.6948 0.8746 0.4232
O ×1 at 0.3026 0.1467 0.5581
O ×1 at 0.3114 0.4581 0.2278
F ×1 at 0.8289 0.3357 0.4291
F ×1 at 0.3045 0.8154 0.9035
F ×1 at 0.1715 0.9576 0.2379
F ×1 at 0.1633 0.2807 0.9009
F ×1 at 0.1498 0.6442 0.5480
Volume 205.9 Å³ per formula unit, formation energy -719 kcal/mol

---

K2HgTaF6
Space group R-3 (No. 148), 30 atoms in the conventional cell
Cell: a = 6.573 Å, c = 21.406 Å
K ×6 at 0.0000 0.0000 0.3164
Ta ×3 at 0.0000 0.0000 0.0000
Hg ×3 at 0.3333 0.6667 0.1667
F ×18 at 0.2523 0.9776 0.0446
Volume 266.9 Å³ per formula unit, formation energy -635 kcal/mol

---

NaAlHfP2SO12
Space group Cc (No. 9), 72 atoms in the conventional cell
Cell: a = 14.795 Å, b = 8.524 Å, c = 8.953 Å, β = 125.06 °
Na ×4 at 0.2388 0.2768 0.5111
Hf ×4 at 0.1092 0.2503 0.0716
Al ×4 at 0.4001 0.2672 0.9350
P ×4 at 0.4902 0.4602 0.7424
P ×4 at 0.1477 0.3787 0.7492
S ×4 at 0.3603 0.9130 0.7453
O ×4 at 0.5603 0.5619 0.9122
O ×4 at 0.4557 0.8494 0.9165
O ×4 at 0.6493 0.8592 0.9201
O ×4 at 0.9251 0.9406 0.0715
O ×4 at 0.0413 0.6828 0.0797
O ×4 at 0.8593 0.6313 0.0884
O ×4 at 0.0717 0.1493 0.2382
O ×4 at 0.1598 0.4428 0.2367
O ×4 at 0.2653 0.1546 0.2374
O ×4 at 0.4112 0.3631 0.7610
O ×4 at 0.3581 0.0824 0.7589
O ×4 at 0.2466 0.2956 0.7748
Volume 231.0 Å³ per formula unit, formation energy -1131 kcal/mol

---

Pr3BBr3
Space group I4_132 (No. 214), 56 atoms in the conventional cell
Cell: a = 11.529 Å
Pr ×24 at 0.1250 0.1089 0.3589
B ×8 at 0.1250 0.1250 0.1250
Br ×24 at 0.6250 0.1144 0.1356
Volume 191.5 Å³ per formula unit, formation energy -232 kcal/mol

---

Crystal structure (±4 kJ/mol per atom)

UP4O12
Space group I422 (No. 97), 136 atoms in the conventional cell
Cell: a = 11.209 Å, c = 14.838 Å
U ×4 at 0.5000 0.5000 0.7107; neighbours 8 O at 2.33–2.35 Å
U ×4 at 0.0000 0.5000 0.0000; neighbours 8 O at 2.34–2.36 Å
P ×16 at 0.8398 0.7591 0.0911; neighbours 4 O at 1.48–1.59 Å
P ×16 at 0.6069 0.7739 0.1726; neighbours 4 O at 1.48–1.60 Å
O ×8 at 0.7695 0.7695 0.0000; neighbours 2 P at 1.57 Å
O ×16 at 0.8807 0.8783 0.1209; neighbours 1 P at 1.48 Å, 1 U at 2.33 Å
O ×16 at 0.9290 0.6620 0.0840; neighbours 1 P at 1.48 Å, 1 U at 2.34 Å
O ×16 at 0.7346 0.7155 0.1548; neighbours 2 P at 1.59 Å
O ×16 at 0.5654 0.8409 0.0923; neighbours 1 P at 1.48 Å, 1 U at 2.36 Å
O ×16 at 0.5298 0.6769 0.2076; neighbours 1 P at 1.48 Å, 1 U at 2.35 Å
O ×8 at 0.6313 0.8687 0.2500; neighbours 2 P at 1.59 Å
Volume 233.0 Å³ per formula unit, formation energy -4441 kJ/mol